Mixtures of solids and their lowest-energy products at 0 K (calculated, machine-learned potential)

PbTe + Tb2Te3: no products of lower energy found
3 TcCl4 + 4 Dy ⟶ 3 Tc + 4 DyCl3   -29.89 ± 0.4 eV
Sm2O3 + Y2O3: no products of lower energy found
TcCl4 + TaCl5: no products of lower energy found
3 ZrO2 + 4 Sm ⟶ 3 Zr + 2 Sm2O3   -3.48 ± 0.3 eV
Tm2Se3 + CeSe2: no products of lower energy found

* * *

2 AlN + 3 Hf -> HfAl2 + 2 HfN
Formation energies (eV): AlN -3.26; Hf 0.00; HfAl2 -1.45; HfN -3.70.
ΔE = 1×(-1.45) + 2×(-3.70) − 2×(-3.26) − 3×(0.00) = -2.33 ± 0.6 eV

TiO2 + Tm2O3 -> Tm2TiO5
Formation energies (eV): TiO2 -9.83; Tm2O3 -19.70; Tm2TiO5 -30.03.
ΔE = 1×(-30.03) − 1×(-9.83) − 1×(-19.70) = -0.50 ± 0.13 eV

PtI4 + BI3: no products of lower energy found

Na2O + ThO2: no products of lower energy found

* * *

ZnBr2 + CuBr2: no products of lower energy found

NiTe + HfTe2: no products of lower energy found

Sb2S3 + 2 La → 2 Sb + La2S3
Formation energies (eV): Sb2S3 -1.5268; La 0.0000; Sb 0.0000; La2S3 -12.4519.
ΔE = 2×(0.0000) + 1×(-12.4519) − 1×(-1.5268) − 2×(0.0000) ≈ -10.93 ± 0.2 eV

LaN + AcN: no products of lower energy found

* * *

TiF4 + MnF2: no products of lower energy found
BaCl2 + Pa: no products of lower energy found
SbBr3 + 3 Cs -> Sb + 3 CsBr   -949 ± 13 kJ/mol
ReF7 + CeF4: no products of lower energy found
Dy2Se3 + 6 Li -> 2 Dy + 3 Li2Se   -215 ± 40 kJ/mol
3 PCl5 + 3 V -> P + 2 PCl3 + 3 VCl3   -1098 ± 40 kJ/mol
3 AgCl + Ho -> 3 Ag + HoCl3   -585 ± 13 kJ/mol
HgF2 + Ir: no products of lower energy found